Crystal structures (computed, ±0.03 eV per atom)

### Rb2InAsI6
Space group Fm-3m (No. 225), 40 atoms in the conventional cell
Cell: a = 11.842 Å
Rb ×8 at 0.2500 0.2500 0.7500; neighbours 12 I at 4.19 Å
In ×4 at 0.0000 0.0000 0.5000; neighbours 6 I at 3.07 Å
As ×4 at 0.0000 0.5000 0.5000; neighbours 6 I at 2.85 Å
I ×24 at 0.7407 0.0000 0.5000; neighbours 1 As at 2.85 Å, 1 In at 3.07 Å, 4 Rb at 4.19 Å
Volume 415.2 Å³ per formula unit, formation energy -8.33 eV per formula unit

### K3AsI6
Space group Fm-3m (No. 225), 40 atoms in the conventional cell
Cell: a = 12.077 Å
K ×8 at 0.7500 0.2500 0.2500; neighbours 12 I at 4.27 Å
K ×4 at 0.0000 0.0000 0.5000; neighbours 6 I at 3.22 Å
As ×4 at 0.0000 0.0000 0.0000; neighbours 6 I at 2.82 Å
I ×24 at 0.7331 0.0000 0.5000; neighbours 1 As at 2.82 Å, 5 K at 3.22–4.27 Å
Volume 440.4 Å³ per formula unit, formation energy -9.47 eV per formula unit

### RbK2AsI6
Space group Fm-3m (No. 225), 40 atoms in the conventional cell
Cell: a = 12.291 Å
K ×8 at 0.2500 0.2500 0.7500; neighbours 12 I at 4.35 Å
Rb ×4 at 0.5000 0.0000 0.0000; neighbours 6 I at 3.33 Å
As ×4 at 0.5000 0.0000 0.5000; neighbours 6 I at 2.82 Å
I ×24 at 0.2292 0.0000 0.0000; neighbours 1 As at 2.82 Å, 1 Rb at 3.33 Å, 4 K at 4.35 Å
Volume 464.2 Å³ per formula unit, formation energy -9.33 eV per formula unit

### K2TlAsI6
Space group Fm-3m (No. 225), 40 atoms in the conventional cell
Cell: a = 11.950 Å
K ×8 at 0.2500 0.2500 0.2500; neighbours 12 I at 4.23 Å
Tl ×4 at 0.0000 0.0000 0.0000; neighbours 6 I at 3.15 Å
As ×4 at 0.5000 0.0000 0.0000; neighbours 6 I at 2.82 Å
I ×24 at 0.7361 0.5000 0.5000; neighbours 1 As at 2.82 Å, 1 Tl at 3.15 Å, 4 K at 4.23 Å
Volume 426.6 Å³ per formula unit, formation energy -7.72 eV per formula unit

### La3AsI3
Space group I4_132 (No. 214), 56 atoms in the conventional cell
Cell: a = 12.474 Å
La ×24 at 0.6397 0.8750 0.8897; neighbours 2 As at 2.94 Å, 4 I at 3.28–3.32 Å
As ×8 at 0.8750 0.8750 0.8750; neighbours 6 La at 2.94 Å
I ×24 at 0.8640 0.3750 0.8860; neighbours 4 La at 3.28–3.32 Å
Volume 242.6 Å³ per formula unit, formation energy -11.47 eV per formula unit

### La2AsI2
Space group P-3m1 (No. 164), 5 atoms in the conventional cell
Cell: a = 4.356 Å, c = 10.814 Å
La ×2 at 0.3333 0.6667 0.6528; neighbours 3 As at 3.01 Å, 3 I at 3.27 Å
As ×1 at 0.0000 0.0000 0.5000; neighbours 6 La at 3.01 Å
I ×2 at 0.3333 0.6667 0.1538; neighbours 3 La at 3.27 Å
Volume 177.7 Å³ per formula unit, formation energy -8.80 eV per formula unit

### Li6AsS5I
Space group Cc (No. 9), 52 atoms in the conventional cell
Cell: a = 12.413 Å, b = 7.093 Å, c = 12.509 Å, β = 108.94 °
Li ×4 at 0.0023 0.5209 0.5347; neighbours 3 S at 2.36–2.44 Å, 1 I at 2.97 Å
Li ×4 at 0.1722 0.2486 0.4548; neighbours 3 S at 2.37–2.47 Å, 1 I at 2.96 Å
Li ×4 at 0.0041 0.3361 0.7347; neighbours 3 S at 2.37–2.47 Å, 1 I at 2.94 Å
Li ×4 at 0.2767 0.4174 0.7219; neighbours 3 S at 2.37–2.48 Å, 1 I at 2.90 Å
Li ×4 at 0.4863 0.4981 0.0360; neighbours 3 S at 2.35–2.45 Å, 1 I at 3.00 Å
Li ×4 at 0.1937 0.9902 0.7273; neighbours 3 S at 2.36–2.43 Å, 1 I at 3.03 Å
As ×4 at 0.2371 0.2436 0.9872; neighbours 4 S at 2.16 Å
S ×4 at 0.0532 0.2330 0.9282; neighbours 1 As at 2.16 Å, 3 Li at 2.40–2.45 Å
S ×4 at 0.2902 0.4933 0.9196; neighbours 1 As at 2.16 Å, 3 Li at 2.40–2.48 Å
S ×4 at 0.3011 0.7465 0.6695; neighbours 1 As at 2.16 Å, 3 Li at 2.43–2.47 Å
S ×4 at 0.1102 0.2526 0.6148; neighbours 6 Li at 2.35–2.37 Å
S ×4 at 0.3002 0.9961 0.9270; neighbours 1 As at 2.16 Å, 3 Li at 2.42–2.45 Å
I ×4 at 0.4927 0.2497 0.7303; neighbours 6 Li at 2.90–3.03 Å
Volume 260.4 Å³ per formula unit, formation energy -15.39 eV per formula unit

### As4NIO6
Space group P6/mmm (No. 191), 12 atoms in the conventional cell
Cell: a = 5.270 Å, c = 9.115 Å
As ×4 at 0.3333 0.6667 0.7771; neighbours 3 O at 1.77 Å
I ×1 at 0.0000 0.0000 0.0000
N ×1 at 0.0000 0.0000 0.5000
O ×6 at 0.5000 0.0000 0.6778; neighbours 2 As at 1.77 Å
Volume 219.2 Å³ per formula unit, formation energy -6.94 eV per formula unit

* * *

Crystal structures (±0.05 eV/atom)

Rb3AsI6
Space group Fm-3m (No. 225), 40 atoms in the conventional cell
Cell: a = 12.300 Å
Rb ×8 at 0.2500 0.7500 0.7500; neighbours 12 I at 4.36 Å
Rb ×4 at 0.0000 0.0000 0.0000; neighbours 6 I at 3.33 Å
As ×4 at 0.5000 0.5000 0.5000; neighbours 6 I at 2.82 Å
I ×24 at 0.7290 0.0000 0.0000; neighbours 1 As at 2.82 Å, 5 Rb at 3.33–4.36 Å
Volume 465.3 Å³ per formula unit, formation energy -0.992 eV/atom

AsS24I3
Space group R3m (No. 160), 84 atoms in the conventional cell
Cell: a = 24.540 Å, c = 4.278 Å
As ×3 at 0.3333 0.6667 0.3761; neighbours 3 I at 2.58 Å
S ×9 at 0.5750 0.1500 0.9708; neighbours 2 S at 2.06 Å
S ×18 at 0.9613 0.1744 0.3944; neighbours 2 S at 2.06 Å
S ×9 at 0.7367 0.8684 0.2585; neighbours 2 S at 2.06 Å
S ×18 at 0.7026 0.9181 0.0221; neighbours 2 S at 2.06 Å
S ×18 at 0.6273 0.9098 0.2738; neighbours 2 S at 2.06 Å
I ×9 at 0.3868 0.7736 0.6619; neighbours 1 As at 2.58 Å
Volume 743.8 Å³ per formula unit, formation energy -0.031 eV/atom

AsSeI
Space group P2_1/c (No. 14), 12 atoms in the conventional cell
Cell: a = 8.781 Å, b = 4.086 Å, c = 12.706 Å, β = 130.14 °
As ×4 at 0.7772 0.1291 0.1379; neighbours 2 Se at 2.41–2.45 Å, 1 I at 2.69 Å
Se ×4 at 0.0849 0.0409 0.1811; neighbours 2 As at 2.41–2.45 Å
I ×4 at 0.3616 0.5011 0.0833; neighbours 1 As at 2.69 Å
Volume 87.1 Å³ per formula unit, formation energy -0.181 eV/atom

As5Te7I
Space group Cm (No. 8), 26 atoms in the conventional cell
Cell: a = 14.289 Å, b = 3.937 Å, c = 14.174 Å, β = 108.77 °
Te ×2 at 0.8895 0.5000 0.3183; neighbours 3 As at 2.65–2.89 Å
Te ×2 at 0.0825 0.0000 0.5509; neighbours 3 As at 2.72–2.81 Å
Te ×2 at 0.2754 0.5000 0.7784; neighbours 3 As at 2.69–3.04 Å
Te ×2 at 0.0426 0.0000 0.8270; neighbours 3 As at 2.65–2.90 Å
Te ×2 at 0.8542 0.5000 0.5977; neighbours 3 As at 2.69–2.84 Å
Te ×2 at 0.1626 0.5000 0.3782; neighbours 3 As at 2.69–2.98 Å
Te ×2 at 0.9543 0.0000 0.1188; neighbours 2 As at 2.68 Å
As ×2 at 0.9896 0.5000 0.0061; neighbours 1 I at 2.68 Å, 2 Te at 2.68 Å
As ×2 at 0.6939 0.5000 0.2624; neighbours 3 Te at 2.65–2.69 Å
As ×2 at 0.8827 0.0000 0.4649; neighbours 6 Te at 2.72–2.98 Å
As ×2 at 0.0523 0.5000 0.6798; neighbours 6 Te at 2.69–3.04 Å
As ×2 at 0.2384 0.0000 0.8905; neighbours 3 Te at 2.65–2.69 Å
I ×2 at 0.6875 0.0000 0.0692; neighbours 1 As at 2.68 Å
Volume 377.4 Å³ per formula unit, formation energy -0.004 eV/atom

InAs
Space group Pa-3 (No. 205), 16 atoms in the conventional cell
Cell: a = 7.387 Å
In ×8 at 0.3420 0.1580 0.8420; neighbours 4 As at 2.60–2.66 Å
As ×8 at 0.1390 0.3610 0.6390; neighbours 4 In at 2.60–2.66 Å
Volume 50.4 Å³ per formula unit, formation energy -0.233 eV/atom

InAs
Space group Cmcm (No. 63), 24 atoms in the conventional cell
Cell: a = 5.649 Å, b = 5.717 Å, c = 17.087 Å
In ×8 at 0.5000 0.9607 0.0902; neighbours 5 As at 2.78–2.89 Å, 1 In at 3.12 Å
In ×4 at 0.5000 0.4523 0.7500; neighbours 6 As at 2.82–3.09 Å
As ×8 at 0.5000 0.4623 0.0715; neighbours 1 As at 2.48 Å, 5 In at 2.84–3.09 Å
As ×4 at 0.5000 0.0508 0.2500; neighbours 6 In at 2.78–2.88 Å
Volume 46.0 Å³ per formula unit, formation energy -0.094 eV/atom

K6InAs3
Space group P-1 (No. 2), 40 atoms in the conventional cell
Cell: a = 8.954 Å, b = 9.089 Å, c = 19.459 Å, α = 94.44 °, β = 94.59 °, γ = 119.34 °
K ×2 at 0.2836 0.1575 0.8027; neighbours 4 As at 3.29–3.56 Å, 8 K at 3.57–4.76 Å, 1 In at 3.75 Å
K ×2 at 0.9624 0.7703 0.6961; neighbours 4 As at 3.33–3.58 Å, 8 K at 3.60–4.63 Å, 2 In at 3.74–4.30 Å
K ×2 at 0.5534 0.0235 0.6948; neighbours 4 As at 3.37–3.53 Å, 7 K at 3.53–4.76 Å, 1 In at 3.57 Å
K ×2 at 0.6371 0.7498 0.8050; neighbours 4 As at 3.30–3.39 Å, 8 K at 3.68–4.72 Å, 1 In at 3.68 Å
K ×2 at 0.9722 0.1715 0.9352; neighbours 4 As at 3.30–3.54 Å, 8 K at 3.38–4.51 Å
K ×2 at 0.8917 0.4149 0.8033; neighbours 4 As at 3.44–3.52 Å, 7 K at 3.51–4.76 Å, 1 In at 3.57 Å
K ×2 at 0.6311 0.8683 0.0006; neighbours 7 K at 3.38–4.09 Å, 4 As at 3.41–3.63 Å, 2 In at 3.50 Å
K ×2 at 0.8321 0.0165 0.5665; neighbours 4 As at 3.32–3.57 Å, 8 K at 3.42–4.52 Å
K ×2 at 0.7633 0.6271 0.4973; neighbours 7 K at 3.36–4.13 Å, 4 As at 3.37–3.66 Å, 2 In at 3.51–3.53 Å
K ×2 at 0.2090 0.4266 0.6975; neighbours 4 As at 3.28–3.54 Å, 8 K at 3.57–4.76 Å, 1 In at 3.68 Å
K ×2 at 0.7502 0.2589 0.4466; neighbours 8 K at 3.36–4.63 Å, 4 As at 3.38–3.92 Å, 1 In at 4.31 Å
K ×2 at 0.6964 0.4738 0.9443; neighbours 4 As at 3.38–3.83 Å, 8 K at 3.39–4.51 Å
In ×2 at 0.2873 0.7893 0.8755; neighbours 3 As at 2.62–2.64 Å, 6 K at 3.50–4.30 Å
In ×2 at 0.5485 0.3730 0.6243; neighbours 3 As at 2.62 Å, 6 K at 3.51–4.31 Å
As ×2 at 0.8446 0.3813 0.6205; neighbours 1 In at 2.62 Å, 8 K at 3.30–3.92 Å
As ×2 at 0.5786 0.0731 0.8694; neighbours 1 In at 2.64 Å, 8 K at 3.29–3.44 Å
As ×2 at 0.2447 0.0967 0.6178; neighbours 1 In at 2.63 Å, 8 K at 3.39–3.57 Å
As ×2 at 0.5573 0.6676 0.6287; neighbours 1 In at 2.63 Å, 8 K at 3.28–3.43 Å
As ×2 at 0.0112 0.8167 0.8822; neighbours 1 In at 2.62 Å, 8 K at 3.30–3.58 Å
As ×2 at 0.2986 0.5069 0.8815; neighbours 1 In at 2.63 Å, 8 K at 3.31–3.83 Å
Volume 340.9 Å³ per formula unit, formation energy -0.510 eV/atom

K2NaInAs2
Space group Ibam (No. 72), 24 atoms in the conventional cell
Cell: a = 6.709 Å, b = 15.186 Å, c = 6.723 Å
K ×8 at 0.2597 0.8247 0.0000; neighbours 5 As at 3.39–3.67 Å, 2 Na at 3.54 Å, 2 In at 3.60 Å, 8 K at 4.05–4.84 Å
Na ×4 at 0.0000 0.5000 0.2500; neighbours 4 As at 2.96 Å, 2 In at 3.35 Å, 2 Na at 3.36 Å, 4 K at 3.54 Å
In ×4 at 0.5000 0.5000 0.7500; neighbours 4 As at 2.71 Å, 2 Na at 3.35 Å, 2 In at 3.36 Å, 4 K at 3.60 Å
As ×8 at 0.7187 0.6019 0.5000; neighbours 2 In at 2.71 Å, 2 Na at 2.96 Å, 5 K at 3.39–3.67 Å
Volume 171.2 Å³ per formula unit, formation energy -0.596 eV/atom